Lowest-energy products of mixtures of solids, 0 K (calculated, from a machine-learned potential)

SiSe2 + Th → Si + ThSe2
Formation energies (eV): SiSe2 -1.57; Th 0.00; Si 0.00; ThSe2 -6.07.
ΔE = 1×(0.00) + 1×(-6.07) − 1×(-1.57) − 1×(0.00) = -4.50 ± 0.15 eV

CdCl2 + ErCl3: no products of lower energy found

PtCl2 + NbCl5: no products of lower energy found

SmBr3 + RuBr3: no products of lower energy found

UF6 + ReF7: no products of lower energy found

MnF2 + Pt: no products of lower energy found


Cr2S3 + SnS: no products of lower energy found
MnSe + 2 Cs = Mn + Cs2Se   -189 ± 15 kJ/mol
3 In2S3 + Ag = InS + AgIn5S8   -6 ± 50 kJ/mol


3 EuO + 2 Pr -> 3 Eu + Pr2O3   -9 ± 15 kJ/mol
CoF3 + PbF4: no products of lower energy found
Sb2Te3 + 6 Cu -> 2 Sb + 3 Cu2Te   -70 ± 40 kJ/mol


DyCl3 + Ni: no products of lower energy found
CoCl2 + UCl6: no products of lower energy found
SrI2 + Ca: no products of lower energy found